Polymorphs of NdBO3 (computed, machine-learned potential, ±7 meV/atom)

1) P-1, 59.1 Å³ per formula unit, relative energy 4 meV/atom
   Nd: 8 to 9 O at 2.31–2.93 Å
   B: 3 O at 1.35–1.40 Å
   O: 1 B at 1.35–1.40 Å, 2 to 3 Nd at 2.31–2.93 Å

2) Pnma, 57.3 Å³ per formula unit, relative energy 0 meV/atom
   Nd: 9 O at 2.37–2.67 Å
   B: 3 O at 1.36 Å
   O: 1 B at 1.36 Å, 3 Nd at 2.37–2.67 Å

QNdFe14B (P4_2/mnm), Q = Pr, Tb, Ho and Er (±1.2 kcal/mol per atom)

{"compound": "PrNdFe14B", "a (Å)": "8.738", "c (Å)": "12.145", "volume per formula unit (Å³)": "231.8", "formation energy from the elements (kcal/mol)": "-14"}
{"compound": "TbNdFe14B", "a (Å)": "8.723", "c (Å)": "12.034", "volume per formula unit (Å³)": "228.9", "formation energy from the elements (kcal/mol)": "-18"}
{"compound": "HoNdFe14B", "a (Å)": "8.718", "c (Å)": "12.007", "volume per formula unit (Å³)": "228.2", "formation energy from the elements (kcal/mol)": "-19"}
{"compound": "ErNdFe14B", "a (Å)": "8.717", "c (Å)": "11.992", "volume per formula unit (Å³)": "227.8", "formation energy from the elements (kcal/mol)": "-19"}

Polymorphs of NdB4 (±3 kJ/mol)

A) P4/mbm, 52.7 Å³ per formula unit, relative energy 0.0 kJ/mol
   Nd: 18 B at 2.76–3.09 Å, 7 Nd at 3.72–4.08 Å
   B: 3 B at 1.74–1.78 Å, 6 Nd at 2.91–3.09 Å
   B: 5 B at 1.74–1.82 Å, 4 Nd at 2.78–2.85 Å
   B: 5 B at 1.66–1.77 Å, 4 Nd at 2.76 Å
B) C2/m, 64.4 Å³ per formula unit, relative energy 223.0 kJ/mol
   Nd: 16 B at 2.75–3.12 Å, 10 Nd at 4.11–4.76 Å
   B: 3 B at 1.61–1.63 Å, 4 Nd at 2.80–3.12 Å
   B: 3 B at 1.63–1.72 Å, 4 Nd at 2.75–3.09 Å
C) Pmmm, 60.6 Å³ per formula unit, relative energy 183.4 kJ/mol
   Nd: 16 B at 2.76–2.99 Å, 6 Nd at 3.70–4.32 Å
   B: 3 B at 1.58–1.68 Å, 4 Nd at 2.76 Å
   B: 4 B at 1.68–1.95 Å, 4 Nd at 2.99 Å

Crystal structure (±0.05 eV/atom)

Nd2Co14B
Space group P4_2/mnm (No. 136), 68 atoms in the conventional cell
Cell: a = 8.591 Å, c = 11.745 Å
Nd ×4 at 0.2759 0.2759 0.0000
Nd ×4 at 0.1433 0.8567 0.0000
Co ×4 at 0.0000 0.5000 0.0000
Co ×4 at 0.0000 0.0000 0.6165
Co ×8 at 0.3183 0.3183 0.2464
Co ×8 at 0.0995 0.0995 0.2064
Co ×16 at 0.0371 0.3599 0.1785
Co ×16 at 0.2230 0.5695 0.1256
B ×4 at 0.3778 0.6222 0.0000
Volume 216.7 Å³ per formula unit, formation energy -0.119 eV/atom
Same arrangement of atoms: Nd2Fe14C, Pr2Fe14B, Pr2Fe14C, Dy2Fe14B

Polymorphs of NdB3O6 (±6 kJ/mol)

a) C2/c, 99.8 Å³ per formula unit, energy above the lowest 24.1 kJ/mol; a = 9.746 Å, b = 8.035 Å, c = 6.339 Å, β = 126.4 °
   Nd: 10 O at 2.36–2.74 Å
   B: 3 to 4 O at 1.33–1.48 Å
   O: 1 to 2 B at 1.33–1.48 Å, 1 to 2 Nd at 2.36–2.74 Å
b) Pnma, 93.3 Å³ per formula unit, energy above the lowest 0.0 kJ/mol; a = 16.122 Å, b = 7.460 Å, c = 12.416 Å
   Nd: 8 to 11 O at 2.33–3.26 Å
   B: 4 O at 1.44–1.52 Å
   O: 1 to 3 B at 1.44–1.52 Å, 0 to 3 Nd at 2.33–3.26 Å

Polymorphs of NdAl3B4O12 (±7 meV/atom)

A) R32, 181.7 Å³ per formula unit, relative energy 2 meV/atom; a = 9.303 Å, c = 7.270 Å
   Nd: 12 O at 2.36–3.06 Å
   Al: 6 O at 1.84–1.94 Å
   B: 3 O at 1.36–1.39 Å
   O: 1 B at 1.36–1.39 Å, 1 to 2 Al at 1.84–1.94 Å, 0 to 2 Nd at 2.36–3.06 Å
B) C2/c, 181.7 Å³ per formula unit, relative energy 0 meV/atom; a = 7.229 Å, b = 9.330 Å, c = 11.075 Å, β = 103.3 °
   Nd: 12 O at 2.36–3.12 Å
   Al: 6 O at 1.84–1.95 Å
   B: 3 O at 1.36–1.39 Å
   O: 1 B at 1.36–1.39 Å, 1 to 2 Al at 1.84–1.95 Å, 0 to 2 Nd at 2.36–3.12 Å

Crystal structure (±3 kJ/mol per atom)

### NaBaNdMnO6
Space group P4_2nm (No. 102), 40 atoms in the conventional cell
Cell: a = 8.104 Å, c = 8.125 Å
Ba ×4 at 0.0000 0.5000 0.9985; neighbours 12 O at 2.75–2.97 Å
Na ×2 at 0.0000 0.0000 0.5327; neighbours 8 O at 2.60–2.78 Å
Na ×2 at 0.5000 0.5000 0.4734; neighbours 10 O at 2.64–2.99 Å
Nd ×4 at 0.7436 0.2564 0.7502; neighbours 6 O at 2.17–2.19 Å
Mn ×4 at 0.2540 0.7460 0.2499; neighbours 6 O at 1.87–1.90 Å
O ×8 at 0.0132 0.2486 0.7644; neighbours 1 Mn at 1.89 Å, 1 Nd at 2.19 Å, 2 Na at 2.64–2.76 Å, 2 Ba at 2.79–2.97 Å
O ×8 at 0.9763 0.2583 0.2348; neighbours 1 Mn at 1.87 Å, 1 Nd at 2.17 Å, 2 Ba at 2.75–2.91 Å, 1 Na at 2.99 Å
O ×4 at 0.7266 0.2734 0.0183; neighbours 1 Mn at 1.90 Å, 1 Nd at 2.19 Å, 1 Na at 2.60 Å, 2 Ba at 2.88 Å
O ×4 at 0.7401 0.7401 0.9815; neighbours 1 Mn at 1.89 Å, 1 Nd at 2.19 Å, 2 Na at 2.78–2.98 Å, 2 Ba at 2.87 Å
Volume 133.4 Å³ per formula unit, formation energy -2186 kJ/mol

Polymorphs of BaMgNdMn2O5 (±1.5 kcal/mol)

1) Pmm2, 174.3 Å³ per formula unit, energy above the lowest 31.7 kcal/mol; a = 3.706 Å, b = 4.110 Å, c = 11.441 Å
   Ba: 6 O at 2.77–3.23 Å
   Nd: 6 O at 2.20–2.57 Å
   Mg: 4 O at 2.09–2.44 Å
   Mn: 4 to 5 O at 1.99–2.15 Å
   O: 1 to 2 Mn at 1.99–2.15 Å, 0 to 2 Nd at 2.20–2.57 Å, 0 to 4 Ba at 2.77–3.23 Å, 0 to 2 Mg at 2.09–2.44 Å
2) Cm, 146.7 Å³ per formula unit, energy above the lowest 0.0 kcal/mol; a = 11.869 Å, b = 3.298 Å, c = 7.935 Å, β = 109.2 °
   Ba: 8 O at 2.70–2.93 Å
   Nd: 6 O at 2.34–2.47 Å
   Mg: 5 O at 2.00–2.20 Å
   Mn: 4 O at 2.01–2.47 Å
   O: 0 to 2 Mg at 2.00–2.20 Å, 1 to 2 Mn at 2.01–2.47 Å, 0 to 2 Ba at 2.70–2.93 Å, 0 to 2 Nd at 2.34–2.47 Å